## Crystal structures (computed, ±5 kJ/mol per atom)

### RbH3PO4F
Space group Pna2_1 (No. 33), 40 atoms in the conventional cell
Cell: a = 9.019 Å, b = 4.640 Å, c = 11.778 Å
Rb ×4 at 0.6509 0.8655 0.3014; neighbours 3 F at 2.81–3.06 Å, 8 O at 2.94–3.63 Å
P ×4 at 0.5250 0.5774 0.0442; neighbours 4 O at 1.50–1.57 Å
H ×4 at 0.6052 0.1406 0.0063; neighbours 1 O at 1.00 Å
H ×4 at 0.6060 0.7567 0.7092; neighbours 1 F at 0.99 Å
H ×4 at 0.7089 0.3234 0.5064; neighbours 1 O at 1.00 Å
O ×4 at 0.5246 0.5337 0.6572; neighbours 1 P at 1.50 Å, 3 Rb at 2.97–3.63 Å
O ×4 at 0.6034 0.3377 0.9712; neighbours 1 H at 1.00 Å, 1 P at 1.57 Å, 2 Rb at 2.99–3.19 Å
O ×4 at 0.6100 0.3324 0.4674; neighbours 1 H at 1.00 Å, 1 P at 1.57 Å, 2 Rb at 2.94–3.17 Å
O ×4 at 0.6297 0.8304 0.0529; neighbours 1 P at 1.51 Å, 1 Rb at 2.94 Å
F ×4 at 0.6598 0.8993 0.7559; neighbours 1 H at 0.99 Å, 3 Rb at 2.81–3.06 Å
Volume 123.2 Å³ per formula unit, formation energy −1934 kJ/mol

---

### H4SbPO4F6
Space group C2/c (No. 15), 64 atoms in the conventional cell
Cell: a = 6.728 Å, b = 7.726 Å, c = 14.134 Å, β = 95.59 °
Sb ×4 at 0.5000 0.0000 0.0000; neighbours 6 F at 1.87–1.89 Å
P ×4 at 0.5000 0.3725 0.2500; neighbours 4 O at 1.53 Å
H ×8 at 0.0529 0.9510 0.1080; neighbours 1 O at 0.97 Å
H ×8 at 0.2943 0.7942 0.3086; neighbours 1 O at 0.98 Å
O ×8 at 0.0194 0.9999 0.1679; neighbours 1 H at 0.97 Å, 1 P at 1.54 Å
O ×8 at 0.6769 0.2483 0.2702; neighbours 1 H at 0.98 Å, 1 P at 1.53 Å
F ×8 at 0.5240 0.8905 0.1203; neighbours 1 Sb at 1.89 Å
F ×8 at 0.5785 0.2096 0.0587; neighbours 1 Sb at 1.87 Å
F ×8 at 0.7680 0.9489 0.9858; neighbours 1 Sb at 1.88 Å
Volume 182.8 Å³ per formula unit, formation energy −3092 kJ/mol